## Relaxed crystal structure (computed, ±3 kJ/mol per atom)

### Na5Zn2In2P3S3O24
Space group P1 (No. 1), 117 atoms in the conventional cell
Cell: a = 8.823 Å, b = 8.855 Å, c = 21.771 Å, α = 90.17 °, β = 90.16 °, γ = 119.87 °
Na: neighbours 6 to 9 O at 2.26–3.04 Å
Zn: neighbours 5 to 6 O at 1.92–2.30 Å
In: neighbours 6 O at 2.01–2.21 Å
P: neighbours 4 O at 1.50–1.57 Å
S: neighbours 4 O at 1.44–1.50 Å
O: neighbours 0 to 1 P at 1.50–1.57 Å, 0 to 1 Zn at 1.92–2.30 Å, 0 to 1 S at 1.44–1.50 Å, 0 to 3 Na at 2.26–3.04 Å, 0 to 1 In at 2.01–2.21 Å
Volume 491.7 Å³ per formula unit, formation energy -8024 kJ/mol